# Relaxed crystal structures (computed, from a machine-learned potential, ±1.2 kcal/mol per atom)

TiCoNiSn
Space group F-43m (No. 216), 16 atoms in the conventional cell
Cell: a = 6.062 Å
Ti ×4 at 0.0000 0.0000 0.0000; neighbours 4 Co at 2.63 Å, 4 Ni at 2.63 Å, 6 Sn at 3.03 Å
Co ×4 at 0.7500 0.7500 0.7500; neighbours 4 Sn at 2.63 Å, 4 Ti at 2.63 Å, 6 Ni at 3.03 Å
Ni ×4 at 0.2500 0.2500 0.2500; neighbours 4 Sn at 2.63 Å, 4 Ti at 2.63 Å, 6 Co at 3.03 Å
Sn ×4 at 0.0000 0.5000 0.0000; neighbours 4 Ni at 2.63 Å, 4 Co at 2.63 Å, 6 Ti at 3.03 Å
Volume 55.7 Å³ per formula unit, formation energy -41 kcal/mol

Li2VH16P4O20
Space group P2_1/c (No. 14), 86 atoms in the conventional cell
Cell: a = 7.018 Å, b = 10.470 Å, c = 11.808 Å, β = 115.30 °
Li ×4 at 0.7001 0.8442 0.4430; neighbours 5 O at 2.01–2.36 Å
V ×2 at 0.0000 0.5000 0.5000; neighbours 6 O at 2.09–2.16 Å
P ×4 at 0.1767 0.7356 0.9103; neighbours 4 O at 1.50–1.58 Å
P ×4 at 0.5385 0.5490 0.2768; neighbours 4 O at 1.50–1.58 Å
H ×4 at 0.2529 0.0934 0.9006; neighbours 1 O at 0.97 Å
H ×4 at 0.1855 0.4515 0.8241; neighbours 1 O at 0.98 Å
H ×4 at 0.9820 0.0597 0.5980; neighbours 1 O at 1.00 Å
H ×4 at 0.9862 0.8674 0.6718; neighbours 1 O at 0.98 Å
H ×4 at 0.9570 0.6695 0.6515; neighbours 1 O at 0.98 Å
H ×4 at 0.6346 0.2204 0.2235; neighbours 1 O at 1.00 Å
H ×4 at 0.4112 0.9225 0.0700; neighbours 1 O at 1.00 Å
H ×4 at 0.3952 0.6019 0.0445; neighbours 1 O at 1.01 Å
O ×4 at 0.3876 0.6577 0.9727; neighbours 1 H at 1.01 Å, 1 P at 1.57 Å, 1 Li at 2.36 Å
O ×4 at 0.1383 0.7549 0.7757; neighbours 1 P at 1.51 Å
O ×4 at 0.0025 0.1508 0.5809; neighbours 1 H at 1.00 Å, 1 P at 1.58 Å, 1 Li at 2.22 Å
O ×4 at 0.7685 0.5268 0.3131; neighbours 1 P at 1.50 Å, 1 V at 2.13 Å
O ×4 at 0.1243 0.4263 0.8813; neighbours 2 H at 0.98 Å, 1 Li at 2.09 Å
O ×4 at 0.1519 0.1334 0.9257; neighbours 2 H at 0.97 Å, 1 V at 2.16 Å
O ×4 at 0.1925 0.8553 0.9835; neighbours 1 P at 1.50 Å, 1 V at 2.09 Å
O ×4 at 0.5299 0.9752 0.1297; neighbours 1 H at 1.00 Å, 1 P at 1.58 Å
O ×4 at 0.4858 0.1964 0.2026; neighbours 1 H at 1.00 Å, 1 P at 1.58 Å, 1 Li at 2.27 Å
O ×4 at 0.6097 0.0120 0.3544; neighbours 1 P at 1.50 Å, 1 Li at 2.01 Å
Volume 392.2 Å³ per formula unit, formation energy -1739 kcal/mol

Al2FeSi2O10
Space group Ccce (No. 68), 120 atoms in the conventional cell, origin choice 2
Cell: a = 13.276 Å, b = 19.114 Å, c = 5.108 Å
Al ×8 at 0.1911 0.2500 0.7500; neighbours 6 O at 1.89–1.99 Å
Al ×8 at 0.5000 0.9653 0.2500; neighbours 6 O at 1.86–1.94 Å
Fe ×8 at 0.5000 0.8878 0.7500; neighbours 6 O at 1.82–1.93 Å
Si ×16 at 0.1977 0.3866 0.0685; neighbours 4 O at 1.59–1.62 Å
O ×16 at 0.0816 0.3161 0.6489; neighbours 1 Fe at 1.82 Å, 1 Al at 1.99 Å
O ×16 at 0.2141 0.3029 0.0587; neighbours 1 Si at 1.62 Å, 2 Al at 1.89 Å
O ×16 at 0.2530 0.4207 0.8217; neighbours 2 Si at 1.59 Å
O ×16 at 0.5769 0.8998 0.0682; neighbours 1 Si at 1.62 Å, 1 Al at 1.86 Å, 1 Fe at 1.93 Å
O ×16 at 0.5679 0.9593 0.5855; neighbours 1 Fe at 1.84 Å, 2 Al at 1.90–1.94 Å
Volume 162.0 Å³ per formula unit, formation energy -855 kcal/mol

LaCo5
Space group P6/mmm (No. 191), 6 atoms in the conventional cell
Cell: a = 5.084 Å, c = 3.936 Å
La ×1 at 0.0000 0.0000 0.0000; neighbours 18 Co at 2.94–3.21 Å, 8 La at 3.94–5.08 Å
Co ×2 at 0.3333 0.6667 0.0000; neighbours 9 Co at 2.46–2.94 Å, 3 La at 2.94 Å
Co ×3 at 0.5000 0.0000 0.5000; neighbours 8 Co at 2.46–2.54 Å, 4 La at 3.21 Å
Volume 88.1 Å³ per formula unit, formation energy -1 kcal/mol

NaMgSc3S6O24
Space group P3 (No. 143), 105 atoms in the conventional cell
Cell: a = 8.601 Å, c = 22.477 Å
Na ×1 at 0.6667 0.3333 0.9977; neighbours 6 O at 2.39–2.48 Å
Na ×1 at 0.3333 0.6667 0.8363; neighbours 6 O at 2.42–2.60 Å
Na ×1 at 0.3333 0.6667 0.3317; neighbours 6 O at 2.51 Å
Mg ×1 at 0.6667 0.3333 0.3542; neighbours 6 O at 2.05–2.07 Å
Mg ×1 at 0.6667 0.3333 0.8575; neighbours 6 O at 2.03–2.07 Å
Mg ×1 at 0.3333 0.6667 0.9773; neighbours 6 O at 2.03–2.08 Å
Sc ×1 at 0.6667 0.3333 0.6504; neighbours 6 O at 2.06 Å
Sc ×1 at 0.6667 0.3333 0.1457; neighbours 6 O at 2.04–2.10 Å
Sc ×1 at 0.3333 0.6667 0.6861; neighbours 6 O at 2.06–2.08 Å
Sc ×1 at 0.3333 0.6667 0.1842; neighbours 6 O at 2.03–2.11 Å
Sc ×1 at 0.3333 0.6667 0.4784; neighbours 6 O at 2.05–2.10 Å
Sc ×1 at 0.0000 0.0000 0.0215; neighbours 6 O at 2.06 Å
Sc ×1 at 0.0000 0.0000 0.5192; neighbours 6 O at 2.06 Å
Sc ×1 at 0.0000 0.0000 0.3101; neighbours 6 O at 2.06 Å
Sc ×1 at 0.0000 0.0000 0.8136; neighbours 6 O at 2.06 Å
S ×3 at 0.9582 0.3417 0.2513; neighbours 4 O at 1.45–1.48 Å
S ×3 at 0.9591 0.6193 0.7553; neighbours 4 O at 1.45–1.48 Å
S ×3 at 0.6239 0.6679 0.5838; neighbours 4 O at 1.46 Å
S ×3 at 0.6197 0.9600 0.0791; neighbours 4 O at 1.45–1.48 Å
S ×3 at 0.2986 0.0016 0.9177; neighbours 4 O at 1.46 Å
S ×3 at 0.2900 0.2935 0.4133; neighbours 4 O at 1.44–1.48 Å
O ×3 at 0.8853 0.3913 0.3010; neighbours 1 S at 1.45 Å, 1 Mg at 2.07 Å
O ×3 at 0.8755 0.5199 0.8090; neighbours 1 S at 1.45 Å, 1 Mg at 2.03 Å
O ×3 at 0.4552 0.2964 0.7034; neighbours 1 S at 1.47 Å, 1 Sc at 2.06 Å
O ×3 at 0.4684 0.1337 0.1954; neighbours 1 S at 1.47 Å, 1 Sc at 2.04 Å
O ×3 at 0.5523 0.7246 0.6334; neighbours 1 S at 1.47 Å, 1 Sc at 2.06 Å
O ×3 at 0.5276 0.8655 0.1339; neighbours 1 S at 1.47 Å, 1 Sc at 2.03 Å
O ×3 at 0.1201 0.6299 0.0270; neighbours 1 S at 1.45 Å, 1 Mg at 2.03 Å
O ×3 at 0.1269 0.4804 0.5297; neighbours 1 S at 1.47 Å, 1 Sc at 2.05 Å
O ×3 at 0.2073 0.0149 0.9712; neighbours 1 S at 1.47 Å, 1 Sc at 2.06 Å
O ×3 at 0.1973 0.2027 0.4684; neighbours 1 S at 1.47 Å, 1 Sc at 2.06 Å
O ×3 at 0.7803 0.9441 0.3631; neighbours 1 S at 1.47 Å, 1 Sc at 2.08 Å
O ×3 at 0.8040 0.7976 0.8644; neighbours 1 S at 1.47 Å, 1 Sc at 2.06 Å
O ×3 at 0.7245 0.1707 0.4047; neighbours 1 S at 1.44 Å, 1 Mg at 2.05 Å
O ×3 at 0.6734 0.5191 0.9176; neighbours 1 S at 1.46 Å, 1 Mg at 2.07 Å, 1 Na at 2.39 Å
O ×3 at 0.6105 0.4958 0.5973; neighbours 1 S at 1.46 Å, 1 Sc at 2.07 Å
O ×3 at 0.6592 0.1478 0.0835; neighbours 1 S at 1.48 Å, 1 Sc at 2.10 Å, 1 Na at 2.48 Å
O ×3 at 0.3892 0.5145 0.7453; neighbours 1 S at 1.48 Å, 1 Sc at 2.08 Å, 1 Na at 2.60 Å
O ×3 at 0.3280 0.8495 0.2453; neighbours 1 S at 1.48 Å, 1 Sc at 2.11 Å, 1 Na at 2.51 Å
O ×3 at 0.2990 0.8319 0.9177; neighbours 1 S at 1.46 Å, 1 Mg at 2.08 Å, 1 Na at 2.42 Å
O ×3 at 0.3410 0.4853 0.4178; neighbours 1 S at 1.48 Å, 1 Sc at 2.10 Å, 1 Na at 2.51 Å
O ×3 at 0.0399 0.8293 0.0761; neighbours 1 S at 1.46 Å, 1 Sc at 2.07 Å
O ×3 at 0.9932 0.1891 0.5746; neighbours 1 S at 1.46 Å, 1 Sc at 2.07 Å
O ×3 at 0.9431 0.1658 0.2596; neighbours 1 S at 1.46 Å, 1 Sc at 2.06 Å
O ×3 at 0.0094 0.8082 0.7606; neighbours 1 S at 1.46 Å, 1 Sc at 2.07 Å
Volume 480.1 Å³ per formula unit, formation energy -1878 kcal/mol

NBr
Space group P2_1/m (No. 11), 4 atoms in the conventional cell
Cell: a = 3.948 Å, b = 6.255 Å, c = 4.843 Å, β = 113.98 °
Br ×2 at 0.9469 0.2500 0.7348; neighbours 1 N at 1.77 Å
N ×2 at 0.5905 0.2500 0.3654; neighbours 1 Br at 1.77 Å
Volume 54.6 Å³ per formula unit, formation energy 86 kcal/mol